Crystal structures (computed, ±5 kJ/mol per atom)

KMgH5Se2O10
Space group P1 (No. 1), 19 atoms in the conventional cell
Cell: a = 4.639 Å, b = 5.889 Å, c = 8.463 Å, α = 102.80 °, β = 98.71 °, γ = 97.66 °
K ×1 at 0.0273 0.0044 0.4914; neighbours 9 O at 2.70–3.32 Å
Mg ×1 at 0.9997 0.0048 0.0034; neighbours 6 O at 2.04–2.10 Å
H ×1 at 0.9003 0.3233 0.8341; neighbours 1 O at 0.97 Å
H ×1 at 0.0758 0.6705 0.1644; neighbours 1 O at 0.98 Å
H ×1 at 0.6063 0.2637 0.8987; neighbours 1 O at 0.97 Å
H ×1 at 0.3912 0.7376 0.1236; neighbours 1 O at 0.97 Å
H ×1 at 0.4935 0.5417 0.5160; neighbours 1 O at 1.03 Å
Se ×1 at 0.3694 0.6815 0.7617; neighbours 4 O at 1.61–1.70 Å
Se ×1 at 0.6179 0.3168 0.2453; neighbours 4 O at 1.62–1.64 Å
O ×1 at 0.4876 0.7088 0.5846; neighbours 1 H at 1.03 Å, 1 Se at 1.70 Å, 2 K at 3.05–3.16 Å
O ×1 at 0.4972 0.2971 0.4152; neighbours 1 Se at 1.64 Å, 2 K at 2.84–3.25 Å
O ×1 at 0.7797 0.2027 0.8695; neighbours 2 H at 0.97 Å, 1 Mg at 2.06 Å
O ×1 at 0.2022 0.7877 0.1279; neighbours 2 H at 0.97 Å, 1 Mg at 2.06 Å, 1 K at 3.32 Å
O ×1 at 0.1757 0.4209 0.7239; neighbours 1 Se at 1.61 Å, 1 K at 2.71 Å
O ×1 at 0.8133 0.5780 0.2746; neighbours 1 Se at 1.62 Å, 1 K at 2.72 Å
O ×1 at 0.1811 0.8947 0.7942; neighbours 1 Se at 1.62 Å, 1 Mg at 2.09 Å, 1 K at 2.79 Å
O ×1 at 0.8115 0.1055 0.2049; neighbours 1 Se at 1.64 Å, 1 Mg at 2.04 Å, 1 K at 2.70 Å
O ×1 at 0.6541 0.7155 0.9072; neighbours 1 Se at 1.62 Å, 1 Mg at 2.10 Å
O ×1 at 0.3471 0.2810 0.0884; neighbours 1 Se at 1.64 Å, 1 Mg at 2.05 Å
Volume 219.5 Å³ per formula unit, formation energy -2534 kJ/mol

K2MgH12Se2O14
Space group P2_1/c (No. 14), 62 atoms in the conventional cell
Cell: a = 6.204 Å, b = 12.273 Å, c = 9.161 Å, β = 103.74 °
K ×4 at 0.1633 0.1643 0.3622; neighbours 8 O at 2.72–3.47 Å
Mg ×2 at 0.5000 0.5000 0.5000; neighbours 6 O at 2.01–2.09 Å
H ×4 at 0.1812 0.4194 0.2848; neighbours 1 O at 0.98 Å
H ×4 at 0.4023 0.3784 0.2499; neighbours 1 O at 0.98 Å
H ×4 at 0.5717 0.4002 0.7607; neighbours 1 O at 0.98 Å
H ×4 at 0.4941 0.3113 0.6382; neighbours 1 O at 0.98 Å
H ×4 at 0.1612 0.5569 0.6034; neighbours 1 O at 0.98 Å
H ×4 at 0.1585 0.6398 0.4730; neighbours 1 O at 0.98 Å
Se ×4 at 0.7781 0.3670 0.0852; neighbours 4 O at 1.63–1.64 Å
O ×4 at 0.9459 0.2623 0.0958; neighbours 1 Se at 1.64 Å, 2 K at 2.77–2.93 Å
O ×4 at 0.7553 0.4279 0.9243; neighbours 1 Se at 1.63 Å, 2 K at 2.95–3.47 Å
O ×4 at 0.8888 0.4516 0.2207; neighbours 1 Se at 1.64 Å, 1 K at 2.72 Å
O ×4 at 0.5335 0.3262 0.1039; neighbours 1 Se at 1.64 Å, 1 K at 2.79 Å
O ×4 at 0.3313 0.3944 0.3318; neighbours 2 H at 0.98 Å, 1 Mg at 2.09 Å, 1 K at 3.05 Å
O ×4 at 0.4664 0.3866 0.6639; neighbours 2 H at 0.98 Å, 1 Mg at 2.09 Å, 1 K at 2.97 Å
O ×4 at 0.2085 0.5671 0.5100; neighbours 2 H at 0.98 Å, 1 Mg at 2.01 Å
Volume 338.8 Å³ per formula unit, formation energy -4115 kJ/mol

KMgV5H16O22
Space group P-1 (No. 2), 90 atoms in the conventional cell
Cell: a = 8.740 Å, b = 10.598 Å, c = 10.974 Å, α = 66.14 °, β = 73.57 °, γ = 73.37 °
K ×2 at 0.6525 0.1062 0.2103; neighbours 9 O at 2.73–3.14 Å
Mg ×2 at 0.2167 0.2635 0.2166; neighbours 6 O at 2.01–2.09 Å
V ×2 at 0.3249 0.4939 0.4788; neighbours 6 O at 1.68–2.12 Å
V ×2 at 0.6031 0.2222 0.5446; neighbours 6 O at 1.61–2.25 Å
V ×2 at 0.6545 0.4529 0.2679; neighbours 6 O at 1.61–2.22 Å
V ×2 at 0.2912 0.2584 0.7560; neighbours 6 O at 1.61–2.31 Å
V ×2 at 0.3841 0.7247 0.1989; neighbours 6 O at 1.60–2.34 Å
H ×2 at 0.1357 0.4895 0.3037; neighbours 1 O at 0.97 Å
H ×2 at 0.9828 0.4710 0.2725; neighbours 1 O at 0.97 Å
H ×2 at 0.3302 0.0120 0.1939; neighbours 1 O at 0.97 Å
H ×2 at 0.3809 0.1203 0.0475; neighbours 1 O at 0.98 Å
H ×2 at 0.0815 0.8371 0.3734; neighbours 1 O at 0.97 Å
H ×2 at 0.9482 0.7498 0.4473; neighbours 1 O at 0.97 Å
H ×2 at 0.0444 0.1027 0.0501; neighbours 1 O at 0.97 Å
H ×2 at 0.0018 0.9621 0.1525; neighbours 1 O at 0.96 Å
H ×2 at 0.1123 0.3809 0.9701; neighbours 1 O at 0.98 Å
H ×2 at 0.9652 0.3421 0.0926; neighbours 1 O at 0.97 Å
H ×2 at 0.3833 0.2389 0.3979; neighbours 1 O at 0.98 Å
H ×2 at 0.3117 0.1008 0.4515; neighbours 1 O at 0.97 Å
H ×2 at 0.4227 0.4430 0.1311; neighbours 1 O at 0.98 Å
H ×2 at 0.4317 0.3978 0.0090; neighbours 1 O at 0.98 Å
H ×2 at 0.9971 0.0965 0.3063; neighbours 1 O at 0.96 Å
H ×2 at 0.0175 0.1330 0.4289; neighbours 1 O at 0.97 Å
O ×2 at 0.6910 0.1079 0.4723; neighbours 1 V at 1.61 Å, 1 K at 3.00 Å
O ×2 at 0.7009 0.1677 0.6896; neighbours 2 V at 1.83–1.87 Å
O ×2 at 0.4751 0.3581 0.4045; neighbours 3 V at 1.93–2.02 Å
O ×2 at 0.2421 0.5927 0.3378; neighbours 2 V at 1.70–2.00 Å
O ×2 at 0.1985 0.3855 0.5860; neighbours 2 V at 1.68–2.04 Å
O ×2 at 0.4772 0.4004 0.6208; neighbours 6 V at 2.09–2.34 Å
O ×2 at 0.7457 0.3369 0.1975; neighbours 1 V at 1.61 Å, 1 K at 2.73 Å
O ×2 at 0.7911 0.5739 0.1997; neighbours 2 V at 1.79–1.92 Å
O ×2 at 0.5040 0.5625 0.1601; neighbours 2 V at 1.84–1.88 Å
O ×2 at 0.4182 0.1577 0.6495; neighbours 2 V at 1.83 Å, 1 K at 2.75 Å
O ×2 at 0.5655 0.8044 0.1300; neighbours 2 V at 1.82–1.84 Å
O ×2 at 0.1504 0.1703 0.8450; neighbours 1 V at 1.61 Å, 1 K at 3.14 Å
O ×2 at 0.2638 0.6323 0.5604; neighbours 3 V at 1.89–1.97 Å
O ×2 at 0.2820 0.8036 0.0797; neighbours 1 V at 1.60 Å, 1 K at 2.86 Å
O ×2 at 0.0905 0.4225 0.2916; neighbours 2 H at 0.97 Å, 1 Mg at 2.07 Å
O ×2 at 0.3593 0.1041 0.1443; neighbours 2 H at 0.97 Å, 1 Mg at 2.09 Å, 1 K at 2.86 Å
O ×2 at 0.9676 0.8439 0.4177; neighbours 2 H at 0.97 Å
O ×2 at 0.9863 0.0598 0.1406; neighbours 2 H at 0.96 Å, 1 K at 2.75 Å
O ×2 at 0.0803 0.3431 0.0688; neighbours 2 H at 0.97 Å, 1 Mg at 2.04 Å
O ×2 at 0.3483 0.1756 0.3708; neighbours 2 H at 0.97 Å, 1 Mg at 2.07 Å, 1 K at 2.83 Å
O ×2 at 0.4015 0.3704 0.1081; neighbours 2 H at 0.98 Å, 1 Mg at 2.04 Å, 1 K at 3.04 Å
O ×2 at 0.0610 0.1350 0.3363; neighbours 2 H at 0.96 Å, 1 Mg at 2.01 Å
Volume 437.2 Å³ per formula unit, formation energy -7618 kJ/mol

---

Crystal structure (±0.05 eV/atom)

### K3MnH5
Space group I4/mcm (No. 140), 36 atoms in the conventional cell
Cell: a = 7.442 Å, c = 11.637 Å
K ×8; neighbours 8 H at 2.66–2.98 Å
K ×4; neighbours 10 H at 2.91–3.11 Å
Mn ×4; neighbours 4 H at 1.78 Å
H ×16; neighbours 1 Mn at 1.78 Å, 5 K at 2.66–3.11 Å
H ×4; neighbours 6 K at 2.73–2.91 Å
Volume 161.1 Å³ per formula unit, formation energy -0.210 eV/atom